## Relaxed crystal structures (computed, ±0.05 eV/atom)

BaBiBrO2
Space group Cmcm (No. 63), 20 atoms in the conventional cell
Cell: a = 5.932 Å, b = 13.208 Å, c = 5.723 Å
Ba ×4 at 0.0000 0.3853 0.2500; neighbours 4 O at 2.65 Å, 4 Br at 3.36–3.48 Å
Bi ×4 at 0.0000 0.0742 0.2500; neighbours 4 O at 2.19 Å
Br ×4 at 0.5000 0.2476 0.2500; neighbours 4 Ba at 3.36–3.48 Å
O ×8 at 0.7242 0.5000 0.0000; neighbours 2 Bi at 2.19 Å, 2 Ba at 2.65 Å
Volume 112.1 Å³ per formula unit, formation energy -2.130 eV/atom

CsNa2H3S3O12
Space group P2_13 (No. 198), 84 atoms in the conventional cell
Cell: a = 10.478 Å
Cs ×4 at 0.0537 0.9463 0.4463; neighbours 15 O at 3.14–3.96 Å
Na ×4 at 0.8249 0.8249 0.8249; neighbours 6 O at 2.34–2.50 Å
Na ×4 at 0.3992 0.8992 0.6008; neighbours 6 O at 2.27–2.38 Å
H ×12 at 0.1499 0.8389 0.0068; neighbours 1 O at 0.99 Å
S ×12 at 0.9912 0.7868 0.1215; neighbours 4 O at 1.44–1.58 Å
O ×12 at 0.1334 0.7743 0.0737; neighbours 1 H at 0.99 Å, 1 S at 1.58 Å, 1 Na at 2.50 Å, 1 Cs at 3.96 Å
O ×12 at 0.9748 0.9205 0.1580; neighbours 1 S at 1.46 Å, 1 Na at 2.38 Å, 1 Cs at 3.14 Å
O ×12 at 0.9886 0.7012 0.2291; neighbours 1 S at 1.44 Å, 1 Na at 2.27 Å, 2 Cs at 3.27–3.50 Å
O ×12 at 0.9090 0.7493 0.0177; neighbours 1 S at 1.44 Å, 1 Na at 2.34 Å, 1 Cs at 3.22 Å
Volume 287.6 Å³ per formula unit, formation energy -1.740 eV/atom

Li7Co3Mn2O12
Space group C2/m (No. 12), 48 atoms in the conventional cell
Cell: a = 14.647 Å, b = 2.810 Å, c = 9.874 Å, β = 108.76 °
Li ×4 at 0.5055 0.0000 0.2447; neighbours 6 O at 2.02–2.20 Å
Li ×4 at 0.8351 0.0000 0.7496; neighbours 6 O at 1.98–2.12 Å
Li ×4 at 0.8363 0.0000 0.2573; neighbours 6 O at 2.01–2.15 Å
Li ×2 at 0.5000 0.5000 0.0000; neighbours 6 O at 2.02–2.03 Å
Mn ×4 at 0.6617 0.0000 0.0042; neighbours 6 O at 1.77–2.02 Å, 2 Mn at 2.81 Å
Co ×2 at 0.0000 0.0000 0.5000; neighbours 6 O at 1.91 Å
Co ×4 at 0.6663 0.0000 0.4986; neighbours 6 O at 1.91 Å
O ×4 at 0.9088 0.5000 0.8804; neighbours 1 Mn at 1.77 Å, 5 Li at 1.98–2.03 Å
O ×4 at 0.7553 0.0000 0.3927; neighbours 3 Co at 1.91 Å, 3 Li at 2.05–2.12 Å
O ×4 at 0.5927 0.5000 0.8867; neighbours 2 Mn at 1.89 Å, 4 Li at 2.01–2.13 Å
O ×4 at 0.9206 0.5000 0.3921; neighbours 3 Co at 1.91 Å, 3 Li at 2.05–2.20 Å
O ×4 at 0.7541 0.0000 0.8899; neighbours 3 Mn at 1.94–2.02 Å, 3 Li at 2.09–2.15 Å
O ×4 at 0.5866 0.5000 0.3901; neighbours 3 Co at 1.92 Å, 3 Li at 2.06–2.09 Å
Volume 192.4 Å³ per formula unit, formation energy -1.962 eV/atom

* * *

## Relaxed crystal structures (±5 kJ/mol per atom)

N2O3
Space group P2_12_12_1 (No. 19), 20 atoms in the conventional cell
Cell: a = 4.977 Å, b = 6.371 Å, c = 8.540 Å
N ×4 at 0.6043 0.1434 0.1267; neighbours 2 O at 1.21 Å
N ×4 at 0.4339 0.4929 0.8438; neighbours 1 O at 1.13 Å
O ×4 at 0.5293 0.2721 0.2210; neighbours 1 N at 1.21 Å
O ×4 at 0.5057 0.5871 0.4922; neighbours 1 N at 1.21 Å
O ×4 at 0.9475 0.8904 0.0576; neighbours 1 N at 1.13 Å
Volume 67.7 Å³ per formula unit, formation energy 28 kJ/mol

LiCa10MgSb9
Space group P4_2/mnm (No. 136), 84 atoms in the conventional cell
Cell: a = 11.838 Å, c = 17.015 Å
Li ×4 at 0.7771 0.2229 0.5000; neighbours 1 Mg at 2.93 Å, 4 Sb at 2.96 Å, 4 Ca at 3.59 Å
Ca ×16 at 0.4846 0.8376 0.1031; neighbours 6 Sb at 3.12–3.40 Å, 7 Ca at 3.51–4.05 Å, 1 Li at 3.59 Å
Ca ×16 at 0.2487 0.5114 0.6897; neighbours 7 Sb at 3.12–3.68 Å, 7 Ca at 3.67–4.40 Å, 1 Mg at 3.83 Å
Ca ×4 at 0.0000 0.0000 0.6421; neighbours 7 Sb at 3.15–3.82 Å, 8 Ca at 4.05–4.13 Å
Ca ×4 at 0.8167 0.1833 0.0000; neighbours 7 Sb at 3.10–3.82 Å, 2 Mg at 3.51 Å, 8 Ca at 3.98–4.05 Å
Mg ×4 at 0.1020 0.1020 0.0000; neighbours 4 Sb at 2.85 Å, 1 Li at 2.93 Å, 1 Mg at 3.42 Å, 6 Ca at 3.51–3.83 Å
Sb ×8 at 0.2243 0.2243 0.3176; neighbours 1 Sb at 2.92 Å, 8 Ca at 3.12–3.82 Å
Sb ×4 at 0.3719 0.6281 0.0000; neighbours 7 Ca at 3.16–3.32 Å
Sb ×8 at 0.1857 0.8143 0.6704; neighbours 1 Sb at 2.92 Å, 1 Li at 2.96 Å, 7 Ca at 3.15–3.68 Å
Sb ×8 at 0.3330 0.0318 0.0000; neighbours 1 Mg at 2.86 Å, 1 Li at 2.98 Å, 7 Ca at 3.10–3.40 Å
Sb ×4 at 0.5000 0.0000 0.7500; neighbours 8 Ca at 3.12–3.16 Å
Sb ×4 at 0.0000 0.0000 0.8662; neighbours 2 Mg at 2.85 Å, 7 Ca at 3.13–3.82 Å
Volume 596.1 Å³ per formula unit, formation energy -2219 kJ/mol